# Relaxed crystal structures (computed, ±5 kJ/mol per atom)

Ti3As
Space group Pm-3n (No. 223), 8 atoms in the conventional cell
Cell: a = 5.005 Å
Ti ×6; neighbours 10 Ti at 2.50–3.07 Å, 4 As at 2.80 Å
As ×2; neighbours 12 Ti at 2.80 Å
Volume 62.7 Å³ per formula unit, formation energy -198 kJ/mol
Same arrangement of atoms: V3Bi, Mo3Os, Ti3Pt, PtTl3

---

CaCuSn
Space group Imm2 (No. 44), 36 atoms in the conventional cell
Cell: a = 4.569 Å, b = 21.917 Å, c = 7.869 Å
Ca ×4; neighbours 6 Cu at 3.09–3.36 Å, 6 Sn at 3.16–3.29 Å, 4 Ca at 3.68–4.04 Å
Ca ×4; neighbours 6 Cu at 3.12–3.26 Å, 6 Sn at 3.19–3.29 Å, 4 Ca at 3.68–4.04 Å
Ca ×2; neighbours 6 Cu at 3.22–3.24 Å, 6 Sn at 3.29–3.31 Å, 4 Ca at 3.75–4.01 Å
Ca ×2; neighbours 6 Sn at 3.17 Å, 6 Cu at 3.37 Å, 4 Ca at 3.68–4.01 Å
Cu ×4; neighbours 4 Sn at 2.65–2.93 Å, 6 Ca at 3.12–3.36 Å
Cu ×4; neighbours 3 Sn at 2.64 Å, 6 Ca at 3.09–3.37 Å, 1 Cu at 3.20 Å
Cu ×4; neighbours 4 Sn at 2.65–2.86 Å, 6 Ca at 3.10–3.37 Å
Sn ×4; neighbours 3 Cu at 2.65–2.72 Å, 1 Sn at 2.98 Å, 6 Ca at 3.17–3.31 Å
Sn ×4; neighbours 4 Cu at 2.64–2.93 Å, 6 Ca at 3.17–3.29 Å
Sn ×4; neighbours 4 Cu at 2.65–2.86 Å, 6 Ca at 3.16–3.29 Å
Volume 65.7 Å³ per formula unit, formation energy -145 kJ/mol

---

Pm2GaSn
Space group Fm-3m (No. 225), 16 atoms in the conventional cell
Cell: a = 7.427 Å
Pm ×8; neighbours 4 Sn at 3.22 Å, 4 Ga at 3.22 Å, 6 Pm at 3.71 Å
Ga ×4; neighbours 8 Pm at 3.22 Å
Sn ×4; neighbours 8 Pm at 3.22 Å
Volume 102.4 Å³ per formula unit, formation energy -263 kJ/mol
Same arrangement of atoms: Ac2AgPb, Ca2HgGa, Lu2RuAl, Sm2HgPb

---

TlAl11O17
Space group P6_3/mmc (No. 194), 58 atoms in the conventional cell
Cell: a = 5.577 Å, c = 22.787 Å
Al ×12; neighbours 6 O at 1.79–2.02 Å
Al ×4; neighbours 4 O at 1.71–1.78 Å
Al ×4; neighbours 4 O at 1.79–1.81 Å
Al ×2; neighbours 6 O at 1.88 Å
Tl ×2; neighbours 6 O at 2.91 Å
O ×12; neighbours 4 Al at 1.79–2.02 Å
O ×12; neighbours 3 Al at 1.78–1.83 Å, 1 Tl at 2.91 Å
O ×2; neighbours 2 Al at 1.71 Å
O ×4; neighbours 4 Al at 1.81–1.98 Å
O ×4; neighbours 3 Al at 1.79 Å
Volume 306.9 Å³ per formula unit, formation energy -9321 kJ/mol

---

ZnAl10O16
Space group R3m (No. 160), 81 atoms in the conventional cell
Cell: a = 5.637 Å, c = 27.023 Å
Al ×3; neighbours 6 O at 1.84–1.92 Å
Al ×3; neighbours 4 O at 1.75–1.86 Å
Al ×9; neighbours 6 O at 1.84–1.97 Å
Al ×9; neighbours 6 O at 1.83–2.01 Å
Al ×3; neighbours 4 O at 1.80–1.83 Å
Al ×3; neighbours 4 O at 1.74–1.78 Å
Zn ×3; neighbours 4 O at 1.92–1.97 Å
O ×9; neighbours 3 Al at 1.84–1.91 Å, 1 Zn at 1.92 Å
O ×3; neighbours 4 Al at 1.86–1.93 Å
O ×9; neighbours 3 Al at 1.75–1.84 Å
O ×3; neighbours 4 Al at 1.80–1.97 Å
O ×9; neighbours 4 Al at 1.83–2.01 Å
O ×9; neighbours 3 Al at 1.74–1.83 Å
O ×3; neighbours 4 Al at 1.78–1.93 Å
O ×3; neighbours 3 Al at 1.88 Å, 1 Zn at 1.97 Å
Volume 247.9 Å³ per formula unit, formation energy -8738 kJ/mol
Same arrangement of atoms: MgAl10O16, MgFe10O16

---

W5Ge3
Space group I4cm (No. 108), 32 atoms in the conventional cell
Cell: a = 6.329 Å, c = 12.238 Å
Ge ×8; neighbours 8 W at 2.47–2.72 Å, 1 Ge at 2.50 Å
Ge ×4; neighbours 10 W at 2.62–3.38 Å
W ×8; neighbours 5 Ge at 2.59–2.72 Å, 11 W at 2.77–3.88 Å
W ×8; neighbours 5 Ge at 2.65–2.70 Å, 11 W at 2.75–3.88 Å
W ×4; neighbours 6 Ge at 2.47–3.38 Å, 8 W at 2.89–3.27 Å
Volume 122.6 Å³ per formula unit, formation energy 232 kJ/mol

---

Mg14ZrB
Space group P-6m2 (No. 187), 16 atoms in the conventional cell
Cell: a = 6.287 Å, c = 9.881 Å
Mg ×3; neighbours 10 Mg at 3.02–3.26 Å, 2 Zr at 3.14 Å
Mg ×3; neighbours 10 Mg at 3.00–3.22 Å
Mg ×6; neighbours 10 Mg at 2.96–3.33 Å, 1 Zr at 3.12 Å
Mg ×2; neighbours 12 Mg at 3.02–3.15 Å
Zr ×1; neighbours 12 Mg at 3.12–3.14 Å
B ×1
Volume 338.3 Å³ per formula unit, formation energy 282 kJ/mol
Same arrangement of atoms: Mg14CrB, Mg14VB

---

LiCr4InS8
Space group R3m (No. 160), 42 atoms in the conventional cell
Cell: a = 7.034 Å, c = 18.070 Å
Li ×3; neighbours 4 S at 2.33–2.39 Å
Cr ×9; neighbours 6 S at 2.36–2.46 Å
Cr ×3; neighbours 4 S at 2.30–2.38 Å
In ×3; neighbours 6 S at 2.52–2.64 Å
S ×9; neighbours 3 Cr at 2.30–2.45 Å, 1 In at 2.64 Å
S ×3; neighbours 4 Cr at 2.38–2.46 Å
S ×9; neighbours 1 Li at 2.33 Å, 2 Cr at 2.36 Å, 1 In at 2.52 Å
S ×3; neighbours 3 Cr at 2.37 Å, 1 Li at 2.39 Å
Volume 258.1 Å³ per formula unit, formation energy -1190 kJ/mol
Same arrangement of atoms: MgZnFe4O8, MgCoFe4O8, MgNiFe4O8, CuAl4InS8